## Crystal structure (calculated, ±0.03 eV per atom)

### InV9S12
Space group R-3 (No. 148), 132 atoms in the conventional cell
Cell: a = 15.808 Å, c = 9.717 Å
V ×18 at 0.0848 0.7987 0.2496
V ×18 at 0.0859 0.7983 0.9162
V ×18 at 0.4183 0.4655 0.2509
In ×3 at 0.3333 0.6667 0.1667
In ×3 at 0.6667 0.3333 0.3333
S ×18 at 0.3332 0.3336 0.0833
S ×18 at 0.2534 0.4532 0.2504
S ×18 at 0.2539 0.4550 0.9162
S ×18 at 0.5868 0.1198 0.2500
Volume 350.5 Å³ per formula unit, formation energy -24.71 eV per formula unit


## Crystal structure (±0.7 kcal/mol per atom)

Y3InS6
Space group Pnnm (No. 58), 40 atoms in the conventional cell
Cell: a = 13.356 Å, b = 16.348 Å, c = 3.816 Å
Y ×4 at 0.0400 0.2762 0.0000
Y ×4 at 0.2513 0.1068 0.0000
Y ×4 at 0.3117 0.3542 0.5000
In ×2 at 0.0000 0.0000 0.5000
In ×2 at 0.5000 0.0000 0.0000
S ×4 at 0.4046 0.0863 0.5000
S ×4 at 0.3076 0.4796 0.0000
S ×4 at 0.1127 0.3833 0.5000
S ×4 at 0.1822 0.2133 0.5000
S ×4 at 0.3880 0.2530 0.0000
S ×4 at 0.0210 0.1046 0.0000
Volume 208.3 Å³ per formula unit, formation energy -466 kcal/mol